## Crystal structures (calculated, ±0.03 eV per atom)

### Na3W4O12
Space group Im-3m (No. 229), 38 atoms in the conventional cell
Cell: a = 7.689 Å
Na ×6 at 0.0000 0.0000 0.5000
W ×8 at 0.2500 0.7500 0.2500
O ×24 at 0.2525 0.0000 0.7475
Volume 227.3 Å³ per formula unit, formation energy -42.75 eV per formula unit

---

### RbNTeO3F4
Space group P-1 (No. 2), 40 atoms in the conventional cell
Cell: a = 8.736 Å, b = 9.019 Å, c = 9.405 Å, α = 76.12 °, β = 73.56 °, γ = 61.22 °
Rb ×2 at 0.6157 0.1553 0.7408
Rb ×2 at 0.0957 0.6374 0.6413
Te ×2 at 0.4005 0.3260 0.3116
Te ×2 at 0.8802 0.8303 0.0769
N ×2 at 0.6862 0.5013 0.9966
N ×2 at 0.8497 0.9717 0.3510
O ×2 at 0.7479 0.0157 0.2559
O ×2 at 0.1778 0.9196 0.5750
O ×2 at 0.5454 0.6309 0.0206
O ×2 at 0.0322 0.1754 0.6382
O ×2 at 0.2495 0.6124 0.9050
O ×2 at 0.7715 0.4815 0.8594
F ×2 at 0.4428 0.2077 0.5020
F ×2 at 0.3087 0.1691 0.3063
F ×2 at 0.3585 0.0344 0.9384
F ×2 at 0.5918 0.4863 0.6216
F ×2 at 0.9008 0.9995 0.9033
F ×2 at 0.1142 0.2880 0.0676
F ×2 at 0.1657 0.4373 0.4134
F ×2 at 0.7765 0.6879 0.2145
Volume 154.5 Å³ per formula unit, formation energy -16.30 eV per formula unit

---

### Li2MnP2O8
Space group P2_1/c (No. 14), 26 atoms in the conventional cell
Cell: a = 4.941 Å, b = 7.501 Å, c = 8.484 Å, β = 120.58 °
Li ×4 at 0.5105 0.6298 0.4041
Mn ×2 at 0.5000 0.0000 0.5000
P ×4 at 0.8474 0.8099 0.3012
O ×4 at 0.7573 0.8617 0.4465
O ×4 at 0.2124 0.8031 0.4074
O ×4 at 0.2683 0.4364 0.3522
O ×4 at 0.2976 0.1192 0.2611
Volume 135.4 Å³ per formula unit, formation energy -30.78 eV per formula unit

---

### Li2SeO7
Space group Pna2_1 (No. 33), 40 atoms in the conventional cell
Cell: a = 7.290 Å, b = 7.486 Å, c = 9.225 Å
Li ×4 at 0.8474 0.9548 0.0077
Li ×4 at 0.1965 0.8408 0.1780
Se ×4 at 0.4087 0.1883 0.2469
O ×4 at 0.9462 0.7594 0.1346
O ×4 at 0.1023 0.8069 0.9242
O ×4 at 0.1229 0.1741 0.9242
O ×4 at 0.2718 0.1475 0.8721
O ×4 at 0.0489 0.6637 0.0290
O ×4 at 0.3262 0.3494 0.1470
O ×4 at 0.7676 0.9467 0.7863
Volume 125.9 Å³ per formula unit, formation energy -8.47 eV per formula unit